## Relaxed crystal structures (calculated, ±0.05 eV per atom)

### LiFeCSO7
Space group P1 (No. 1), 22 atoms in the conventional cell
Cell: a = 5.107 Å, b = 6.219 Å, c = 9.385 Å, α = 94.18 °, β = 93.51 °, γ = 93.13 °
Li ×1 at 0.2950 0.4336 0.8766; neighbours 3 O at 1.83–1.89 Å
Li ×1 at 0.7372 0.8659 0.0776; neighbours 4 O at 1.87–2.20 Å
Fe ×1 at 0.7750 0.2915 0.6531; neighbours 6 O at 1.99–2.01 Å
Fe ×1 at 0.1874 0.7656 0.3504; neighbours 6 O at 1.98–2.03 Å
C ×1 at 0.7568 0.2238 0.9022; neighbours 3 O at 1.22–1.33 Å
C ×1 at 0.2930 0.7442 0.1042; neighbours 3 O at 1.24–1.31 Å
S ×1 at 0.7120 0.7717 0.5642; neighbours 4 O at 1.46 Å
S ×1 at 0.2497 0.2813 0.4394; neighbours 4 O at 1.46 Å
O ×1 at 0.3681 0.7000 0.9827; neighbours 1 C at 1.24 Å, 2 Li at 1.88–2.20 Å
O ×1 at 0.9694 0.2933 0.8446; neighbours 1 C at 1.31 Å, 1 Li at 1.83 Å, 1 Fe at 2.00 Å
O ×1 at 0.5478 0.2423 0.8138; neighbours 1 C at 1.33 Å, 1 Li at 1.89 Å, 1 Fe at 1.99 Å
O ×1 at 0.8364 0.9743 0.6304; neighbours 1 S at 1.46 Å, 1 Fe at 2.01 Å
O ×1 at 0.7273 0.6094 0.6706; neighbours 1 S at 1.47 Å, 1 Fe at 2.00 Å
O ×1 at 0.1200 0.3517 0.5695; neighbours 1 S at 1.47 Å, 1 Fe at 2.00 Å
O ×1 at 0.4330 0.7970 0.5236; neighbours 1 S at 1.47 Å, 1 Fe at 1.98 Å
O ×1 at 0.5280 0.2520 0.4801; neighbours 1 S at 1.47 Å, 1 Fe at 1.99 Å
O ×1 at 0.8476 0.7002 0.4370; neighbours 1 S at 1.47 Å, 1 Fe at 1.99 Å
O ×1 at 0.1213 0.0787 0.3735; neighbours 1 S at 1.46 Å, 1 Fe at 1.99 Å
O ×1 at 0.2321 0.4439 0.3349; neighbours 1 S at 1.46 Å, 1 Fe at 2.02 Å
O ×1 at 0.4615 0.8061 0.2118; neighbours 1 C at 1.31 Å, 1 Li at 1.98 Å, 1 Fe at 1.99 Å
O ×1 at 0.0510 0.7306 0.1415; neighbours 1 C at 1.30 Å, 1 Li at 1.93 Å, 1 Fe at 2.03 Å
O ×1 at 0.7505 0.1471 0.0182; neighbours 1 C at 1.22 Å, 1 Li at 1.87 Å
Volume 148.1 Å³ per formula unit, formation energy −18.59 eV per formula unit

---

### Li3FeSiCO7
Space group P2_1/m (No. 11), 26 atoms in the conventional cell
Cell: a = 4.944 Å, b = 6.333 Å, c = 8.260 Å, β = 94.36 °
Li ×2 at 0.2767 0.7500 0.8914; neighbours 4 O at 1.90–2.07 Å
Li ×4 at 0.7475 0.9760 0.7255; neighbours 5 O at 2.03–2.37 Å
Fe ×2 at 0.2974 0.2500 0.6627; neighbours 6 O at 1.94–2.31 Å
Si ×2 at 0.2203 0.7500 0.5808; neighbours 4 O at 1.61–1.64 Å
C ×2 at 0.2019 0.2500 0.9653; neighbours 3 O at 1.28 Å
O ×2 at 0.8717 0.7500 0.8894; neighbours 1 C at 1.28 Å, 3 Li at 2.00–2.03 Å
O ×2 at 0.4507 0.2500 0.9334; neighbours 1 C at 1.28 Å, 1 Li at 1.90 Å, 1 Fe at 2.31 Å
O ×2 at 0.0215 0.2500 0.8436; neighbours 1 C at 1.29 Å, 1 Fe at 2.10 Å, 2 Li at 2.37 Å
O ×4 at 0.3249 0.9464 0.6951; neighbours 1 Si at 1.62 Å, 1 Fe at 1.94 Å, 2 Li at 2.07–2.09 Å
O ×2 at 0.8881 0.7500 0.5533; neighbours 1 Si at 1.64 Å, 1 Fe at 1.94 Å, 2 Li at 2.17 Å
O ×2 at 0.6670 0.2500 0.5973; neighbours 1 Si at 1.61 Å, 1 Fe at 1.94 Å, 2 Li at 2.06 Å
Volume 128.9 Å³ per formula unit, formation energy −29.76 eV per formula unit

---

### Lu2Fe17C3
Space group R-3m (No. 166), 66 atoms in the conventional cell
Cell: a = 8.579 Å, c = 12.500 Å
Lu ×6 at 0.3333 0.6667 0.0077; neighbours 3 C at 2.48 Å, 19 Fe at 3.06–3.31 Å, 1 Lu at 3.97 Å
Fe ×6 at 0.3333 0.6667 0.7627; neighbours 13 Fe at 2.40–2.71 Å, 1 Lu at 3.06 Å
Fe ×18 at 0.2834 0.2834 0.0000; neighbours 1 C at 1.86 Å, 10 Fe at 2.43–2.71 Å, 2 Lu at 3.10 Å
Fe ×18 at 0.5026 0.0051 0.1533; neighbours 1 C at 1.92 Å, 9 Fe at 2.46–2.67 Å, 3 Lu at 3.10–3.31 Å
Fe ×9 at 0.8333 0.1667 0.1667; neighbours 10 Fe at 2.44–2.63 Å, 2 Lu at 3.30 Å
C ×9 at 0.5000 0.5000 0.0000; neighbours 4 Fe at 1.86–1.92 Å, 2 Lu at 2.48 Å
Volume 265.6 Å³ per formula unit, formation energy −1.21 eV per formula unit
Same arrangement of atoms: Sm2Fe17C3, Gd2Mn17C3, Er2Fe17C3, Sm2Fe17B3

---

### Lu2FeC4
Space group Ibam (No. 72), 28 atoms in the conventional cell
Cell: a = 7.454 Å, b = 9.195 Å, c = 4.945 Å
Lu ×8 at 0.3476 0.8541 0.0000; neighbours 9 C at 2.31–2.87 Å, 4 Fe at 3.17–3.66 Å, 9 Lu at 3.36–4.19 Å
Fe ×4 at 0.0000 0.0000 0.7500; neighbours 4 C at 1.92 Å, 2 Fe at 2.47 Å, 8 Lu at 3.17–3.66 Å
C ×8 at 0.6570 0.1299 0.5000; neighbours 1 C at 1.37 Å, 5 Lu at 2.31–2.54 Å
C ×8 at 0.8293 0.0788 0.5000; neighbours 1 C at 1.37 Å, 2 Fe at 1.92 Å, 4 Lu at 2.45–2.87 Å
Volume 84.7 Å³ per formula unit, formation energy −2.51 eV per formula unit

---

### Lu2Fe14C
Space group P4_2/mnm (No. 136), 68 atoms in the conventional cell
Cell: a = 8.686 Å, c = 11.657 Å
Lu ×4 at 0.3559 0.3559 0.5000; neighbours 1 C at 2.76 Å, 16 Fe at 3.00–3.34 Å, 3 Lu at 3.54–3.62 Å
Lu ×4 at 0.7427 0.7427 0.0000; neighbours 16 Fe at 2.93–3.24 Å, 2 Lu at 3.62 Å
Fe ×8 at 0.0965 0.0965 0.7996; neighbours 9 Fe at 2.35–2.74 Å, 3 Lu at 3.06–3.16 Å
Fe ×16 at 0.6429 0.9650 0.8259; neighbours 10 Fe at 2.35–2.60 Å, 2 Lu at 2.93–3.16 Å
Fe ×8 at 0.6841 0.6841 0.7549; neighbours 12 Fe at 2.60–2.77 Å, 2 Lu at 2.95–3.01 Å
Fe ×16 at 0.5634 0.2261 0.1216; neighbours 1 C at 1.97 Å, 10 Fe at 2.45–2.84 Å, 2 Lu at 3.00–3.03 Å
Fe ×4 at 0.0000 0.0000 0.6081; neighbours 2 C at 2.04 Å, 9 Fe at 2.45–2.77 Å, 2 Lu at 3.24 Å
Fe ×4 at 0.5000 0.0000 0.0000; neighbours 8 Fe at 2.40–2.48 Å, 4 Lu at 3.07–3.34 Å
C ×4 at 0.1308 0.1308 0.5000; neighbours 6 Fe at 1.97–2.04 Å, 1 Lu at 2.76 Å
Volume 219.9 Å³ per formula unit, formation energy −0.88 eV per formula unit
Same arrangement of atoms: Er2Fe14C, Dy2Fe14C, Tb2Fe14C, Tm2Fe14C

---

### LuFeC2
Space group Amm2 (No. 38), 8 atoms in the conventional cell
Cell: a = 3.410 Å, b = 4.518 Å, c = 5.962 Å
Lu ×2 at 0.5000 0.0000 0.9961; neighbours 8 C at 2.55–2.61 Å, 8 Fe at 2.90–4.00 Å, 8 Lu at 3.41–4.52 Å
Fe ×2 at 0.0000 0.0000 0.3887; neighbours 4 C at 1.92–1.98 Å, 8 Lu at 2.90–4.00 Å, 2 Fe at 3.41 Å
C ×4 at 0.0000 0.1553 0.7001; neighbours 1 C at 1.40 Å, 2 Fe at 1.92–1.98 Å, 4 Lu at 2.55–2.61 Å
Volume 45.9 Å³ per formula unit, formation energy −1.16 eV per formula unit


### LuFe2SiC
Space group Cmcm (No. 63), 20 atoms in the conventional cell
Cell: a = 3.647 Å, b = 10.448 Å, c = 6.727 Å
Lu ×4 at 0.0000 0.4534 0.2500; neighbours 4 C at 2.53 Å, 3 Si at 2.93 Å, 10 Fe at 3.04–3.26 Å, 4 Lu at 3.50–3.65 Å
Fe ×8 at 0.0000 0.1655 0.0614; neighbours 1 C at 1.78 Å, 3 Si at 2.33 Å, 3 Fe at 2.54–2.67 Å, 5 Lu at 3.04–3.26 Å
Si ×4 at 0.5000 0.2335 0.2500; neighbours 6 Fe at 2.33 Å, 3 Lu at 2.93 Å
C ×4 at 0.5000 0.5000 0.0000; neighbours 2 Fe at 1.78 Å, 4 Lu at 2.53 Å
Volume 64.1 Å³ per formula unit, formation energy −2.53 eV per formula unit

### LuTiFe11C
Space group Imm2 (No. 44), 28 atoms in the conventional cell
Cell: a = 4.792 Å, b = 8.558 Å, c = 8.499 Å
Lu ×2 at 0.0000 0.5000 0.9928; neighbours 2 C at 2.40 Å, 19 Fe at 2.96–3.29 Å, 1 Ti at 3.16 Å
Ti ×2 at 0.0000 0.5000 0.3651; neighbours 13 Fe at 2.38–2.92 Å, 1 Lu at 3.16 Å
Fe ×2 at 0.5000 0.5000 0.7750; neighbours 1 C at 1.90 Å, 10 Fe at 2.45–2.70 Å, 2 Lu at 3.03 Å
Fe ×2 at 0.5000 0.5000 0.2220; neighbours 1 C at 1.90 Å, 8 Fe at 2.48–2.66 Å, 2 Ti at 2.69 Å, 2 Lu at 3.09 Å
Fe ×4 at 0.0000 0.2202 0.5020; neighbours 1 C at 1.89 Å, 9 Fe at 2.43–2.70 Å, 1 Ti at 2.66 Å, 2 Lu at 3.05 Å
Fe ×8 at 0.2489 0.2520 0.7493; neighbours 9 Fe at 2.39–2.62 Å, 1 Ti at 2.66 Å, 2 Lu at 3.20–3.29 Å
Fe ×2 at 0.0000 0.5000 0.6447; neighbours 1 Ti at 2.38 Å, 12 Fe at 2.59–2.95 Å, 1 Lu at 2.96 Å
Fe ×4 at 0.5000 0.6420 0.5004; neighbours 11 Fe at 2.43–2.95 Å, 2 Ti at 2.92 Å, 1 Lu at 3.06 Å
C ×2 at 0.5000 0.5000 0.9983; neighbours 4 Fe at 1.89–1.90 Å, 2 Lu at 2.40 Å
Volume 174.3 Å³ per formula unit, formation energy −0.97 eV per formula unit

### Mg14FeC
Space group P1 (No. 1), 16 atoms in the conventional cell
Cell: a = 6.208 Å, b = 7.120 Å, c = 7.905 Å, α = 85.22 °, β = 87.44 °, γ = 75.97 °
Mg ×1 at 0.0798 0.2100 0.0990; neighbours 10 Mg at 2.97–3.41 Å, 1 Fe at 3.00 Å
Mg ×1 at 0.7488 0.6400 0.9452; neighbours 10 Mg at 3.01–3.41 Å
Mg ×1 at 0.6420 0.0581 0.4707; neighbours 1 C at 2.19 Å, 2 Fe at 2.85–3.38 Å, 9 Mg at 2.93–3.40 Å
Mg ×1 at 0.5972 0.1841 0.0469; neighbours 11 Mg at 3.01–3.45 Å
Mg ×1 at 0.9675 0.6800 0.5824; neighbours 1 C at 2.18 Å, 10 Mg at 2.93–3.31 Å, 1 Fe at 3.28 Å
Mg ×1 at 0.2760 0.5697 0.9685; neighbours 10 Mg at 2.96–3.26 Å
Mg ×1 at 0.7709 0.3298 0.7038; neighbours 9 Mg at 2.87–3.19 Å, 1 Fe at 2.92 Å
Mg ×1 at 0.7656 0.4567 0.3322; neighbours 1 C at 2.20 Å, 11 Mg at 2.97–3.45 Å, 1 Fe at 3.01 Å
Mg ×1 at 0.4361 0.7377 0.6090; neighbours 1 C at 2.20 Å, 9 Mg at 2.94–3.36 Å, 1 Fe at 3.07 Å
Mg ×1 at 0.4122 0.8391 0.2404; neighbours 1 C at 2.17 Å, 10 Mg at 2.94–3.42 Å, 1 Fe at 3.04 Å
Mg ×1 at 0.2842 0.2566 0.7223; neighbours 1 Fe at 2.81 Å, 9 Mg at 3.05–3.31 Å
Mg ×1 at 0.2814 0.4040 0.3469; neighbours 1 Fe at 2.83 Å, 10 Mg at 2.97–3.42 Å
Mg ×1 at 0.0209 0.9528 0.8259; neighbours 9 Mg at 2.87–3.26 Å, 1 Fe at 2.94 Å
Mg ×1 at 0.9375 0.8285 0.2236; neighbours 1 C at 2.20 Å, 11 Mg at 2.93–3.35 Å, 1 Fe at 3.18 Å
Fe ×1 at 0.0886 0.0975 0.4731; neighbours 12 Mg at 2.81–3.38 Å
C ×1 at 0.6910 0.7553 0.4100; neighbours 6 Mg at 2.17–2.20 Å
Volume 337.7 Å³ per formula unit, formation energy 2.83 eV per formula unit

### Mg14FeC
Space group P1 (No. 1), 16 atoms in the conventional cell
Cell: a = 6.080 Å, b = 6.085 Å, c = 10.511 Å, α = 95.76 °, β = 93.11 °, γ = 117.77 °
Mg ×1 at 0.5301 0.4871 0.9819; neighbours 9 Mg at 2.94–3.20 Å, 2 Fe at 3.02–3.27 Å
Mg ×1 at 0.6069 0.6389 0.4798; neighbours 1 C at 2.18 Å, 10 Mg at 3.03–3.36 Å
Mg ×1 at 0.0335 0.4859 0.0314; neighbours 2 Fe at 2.95–3.19 Å, 10 Mg at 3.08–3.38 Å
Mg ×1 at 0.0884 0.1254 0.4901; neighbours 1 C at 2.17 Å, 10 Mg at 3.03–3.51 Å
Mg ×1 at 0.5234 0.9833 0.0207; neighbours 2 Fe at 2.95–3.16 Å, 10 Mg at 3.03–3.33 Å
Mg ×1 at 0.5993 0.1465 0.5421; neighbours 1 C at 2.15 Å, 9 Mg at 2.99–3.11 Å
Mg ×1 at 0.8234 0.8071 0.2258; neighbours 1 C at 2.20 Å, 1 Fe at 2.85 Å, 11 Mg at 2.97–3.38 Å
Mg ×1 at 0.8219 0.5905 0.7599; neighbours 1 Fe at 2.90 Å, 10 Mg at 2.95–3.31 Å
Mg ×1 at 0.3088 0.2777 0.2143; neighbours 1 Fe at 2.79 Å, 11 Mg at 2.96–3.30 Å
Mg ×1 at 0.2971 0.0714 0.7671; neighbours 1 Fe at 2.91 Å, 10 Mg at 2.94–3.29 Å
Mg ×1 at 0.8354 0.3192 0.3019; neighbours 1 C at 2.18 Å, 11 Mg at 3.01–3.36 Å
Mg ×1 at 0.8213 0.0858 0.7890; neighbours 1 Fe at 2.77 Å, 9 Mg at 2.96–3.24 Å
Mg ×1 at 0.3322 0.8085 0.2946; neighbours 1 C at 2.19 Å, 11 Mg at 3.00–3.51 Å
Mg ×1 at 0.3043 0.5742 0.7208; neighbours 9 Mg at 3.03–3.24 Å
Fe ×1 at 0.0257 0.9559 0.9914; neighbours 11 Mg at 2.77–3.27 Å
C ×1 at 0.7150 0.9759 0.3891; neighbours 6 Mg at 2.15–2.20 Å
Volume 340.1 Å³ per formula unit, formation energy 2.64 eV per formula unit